# Relaxed crystal structures (calculated, ±5 kJ/mol per atom)

RbRu2As2
Space group I4/mmm (No. 139), 10 atoms in the conventional cell
Cell: a = 3.986 Å, c = 13.861 Å
Rb ×2 at 0.5000 0.5000 0.5000
As ×4 at 0.0000 0.0000 0.3502
Ru ×4 at 0.0000 0.5000 0.2500
Volume 110.1 Å³ per formula unit, formation energy -184 kJ/mol

---

Be2CoPd
Space group P4/mmm (No. 123), 4 atoms in the conventional cell
Cell: a = 3.812 Å, c = 2.718 Å
Be ×2 at 0.0000 0.5000 0.0000
Co ×1 at 0.5000 0.5000 0.5000
Pd ×1 at 0.0000 0.0000 0.5000
Volume 39.5 Å³ per formula unit, formation energy -165 kJ/mol
Same arrangement of atoms: NaYIn2, NaMgHg2, BaSrMg2, MgHfHg2

* * *

Cu2NiSiS4
Space group Cmmm (No. 65), 16 atoms in the conventional cell
Cell: a = 6.430 Å, b = 7.040 Å, c = 6.185 Å
Cu ×4 at 0.7500 0.2500 0.0000; neighbours 4 S at 2.38 Å
Si ×2 at 0.5000 0.0000 0.5000; neighbours 4 S at 2.19 Å
Ni ×2 at 0.0000 0.0000 0.5000; neighbours 4 S at 2.19 Å
S ×8 at 0.7503 0.0000 0.7410; neighbours 1 Ni at 2.19 Å, 1 Si at 2.19 Å, 2 Cu at 2.38 Å
Volume 140.0 Å³ per formula unit, formation energy -187 kJ/mol

K2LiNb2C2P2O14
Space group P1 (No. 1), 23 atoms in the conventional cell
Cell: a = 5.098 Å, b = 6.502 Å, c = 10.314 Å, α = 92.74 °, β = 93.32 °, γ = 90.38 °
K ×1 at 0.2578 0.3810 0.7752; neighbours 8 O at 2.68–3.47 Å
K ×1 at 0.7503 0.9062 0.2202; neighbours 8 O at 2.55–3.37 Å
Li ×1 at 0.2636 0.8799 0.9175; neighbours 4 O at 1.90–2.10 Å
Nb ×1 at 0.8025 0.7952 0.6418; neighbours 6 O at 2.06–2.25 Å
Nb ×1 at 0.2154 0.2910 0.3400; neighbours 6 O at 1.95–2.10 Å, 1 C at 2.51 Å
P ×1 at 0.7251 0.2833 0.5585; neighbours 4 O at 1.53 Å
P ×1 at 0.3017 0.7922 0.4253; neighbours 4 O at 1.51–1.57 Å
C ×1 at 0.6887 0.7653 0.8842; neighbours 3 O at 1.24–1.32 Å
C ×1 at 0.2750 0.2149 0.1022; neighbours 3 O at 1.24–1.32 Å, 1 Nb at 2.51 Å
O ×1 at 0.3000 0.1567 0.9872; neighbours 1 C at 1.24 Å, 1 Li at 1.91 Å, 1 K at 2.68 Å
O ×1 at 0.9318 0.7725 0.8529; neighbours 1 C at 1.30 Å, 1 Li at 1.90 Å, 1 Nb at 2.25 Å, 1 K at 3.15 Å
O ×1 at 0.5151 0.7771 0.7843; neighbours 1 C at 1.32 Å, 1 Li at 2.03 Å, 1 Nb at 2.14 Å, 1 K at 2.88 Å
O ×1 at 0.7818 0.1119 0.6524; neighbours 1 P at 1.53 Å, 1 Nb at 2.06 Å, 2 K at 3.15–3.47 Å
O ×1 at 0.8131 0.4785 0.6382; neighbours 1 P at 1.53 Å, 1 Nb at 2.06 Å, 2 K at 2.70–3.31 Å
O ×1 at 0.1528 0.8050 0.5475; neighbours 1 P at 1.51 Å, 1 Nb at 2.08 Å
O ×1 at 0.4283 0.2923 0.5206; neighbours 1 P at 1.54 Å, 1 Nb at 2.10 Å, 1 K at 2.85 Å
O ×1 at 0.5965 0.7862 0.4521; neighbours 1 P at 1.51 Å, 1 Nb at 2.16 Å, 1 K at 2.71 Å
O ×1 at 0.8746 0.2562 0.4346; neighbours 1 P at 1.53 Å, 1 Nb at 2.06 Å, 1 K at 3.13 Å
O ×1 at 0.2354 0.9710 0.3363; neighbours 1 P at 1.54 Å, 1 Nb at 2.08 Å, 2 K at 2.71–2.97 Å
O ×1 at 0.2139 0.5910 0.3432; neighbours 1 P at 1.57 Å, 1 Nb at 1.95 Å, 1 K at 3.37 Å
O ×1 at 0.4708 0.2543 0.1877; neighbours 1 C at 1.31 Å, 1 Nb at 2.10 Å, 1 K at 2.71 Å
O ×1 at 0.0459 0.2363 0.1534; neighbours 1 C at 1.32 Å, 1 Nb at 2.08 Å, 1 K at 2.75 Å
O ×1 at 0.6099 0.7497 0.9948; neighbours 1 C at 1.24 Å, 1 Li at 2.10 Å, 1 K at 2.55 Å
Volume 340.9 Å³ per formula unit, formation energy -4979 kJ/mol

Li6WN4
Space group P4_2/nmc (No. 137), 22 atoms in the conventional cell, origin choice 2
Cell: a = 6.638 Å, c = 4.882 Å
Li ×8 at 0.9628 0.0372 0.2500; neighbours 4 N at 2.04–2.16 Å
Li ×4 at 0.7500 0.7500 0.6716; neighbours 4 N at 2.03–2.19 Å
W ×2 at 0.2500 0.7500 0.2500; neighbours 4 N at 1.88 Å
N ×8 at 0.7500 0.0083 0.9503; neighbours 1 W at 1.88 Å, 6 Li at 2.03–2.19 Å
Volume 107.5 Å³ per formula unit, formation energy -861 kJ/mol